Crystal structures (computed, ±5 kJ/mol per atom)

### Mg3Mn2Al18
Space group Fd-3m (No. 227), 184 atoms in the conventional cell, origin choice 2
Cell: a = 14.390 Å
Mg ×8 at 0.6250 0.1250 0.1250; neighbours 4 Mg at 3.12 Å, 12 Al at 3.18 Å
Mg ×16 at 0.5000 0.2500 0.2500; neighbours 12 Al at 3.08 Å, 2 Mg at 3.12 Å
Mn ×16 at 0.7500 0.2500 0.5000; neighbours 12 Al at 2.55–2.79 Å
Al ×96 at 0.8083 0.4417 0.0749; neighbours 8 Al at 2.69–2.91 Å, 1 Mn at 2.79 Å, 3 Mg at 3.08–3.18 Å
Al ×48 at 0.3750 0.8750 0.5133; neighbours 2 Mn at 2.55 Å, 10 Al at 2.69–2.81 Å
Volume 372.5 Å³ per formula unit, formation energy -226 kJ/mol
Same arrangement of atoms: Mg3Mo2Al18, Mg3Ti2Al18, Mg3W2Al18, Mg3V2Al18

### ZnC2N2
Space group P-43m (No. 215), 10 atoms in the conventional cell
Cell: a = 5.932 Å
Zn ×1 at 0.0000 0.0000 0.0000; neighbours 4 N at 1.96 Å
Zn ×1 at 0.5000 0.5000 0.5000; neighbours 4 C at 2.02 Å
C ×4 at 0.6966 0.3034 0.3034; neighbours 1 N at 1.16 Å, 1 Zn at 2.02 Å
N ×4 at 0.1908 0.1908 0.8092; neighbours 1 C at 1.16 Å, 1 Zn at 1.96 Å
Volume 104.4 Å³ per formula unit, formation energy 66 kJ/mol
Same arrangement of atoms: CdC2N2, MnC2N2, CoC2N2

### Tl2SCl2
Space group Cm (No. 8), 10 atoms in the conventional cell
Cell: a = 6.553 Å, b = 4.104 Å, c = 10.855 Å, β = 106.51 °
Tl ×2 at 0.2831 0.0000 0.8149; neighbours 3 Cl at 2.46–3.10 Å, 3 S at 2.48–2.63 Å
Tl ×2 at 0.9395 0.5000 0.2225; neighbours 3 Cl at 2.81–2.83 Å
S ×2 at 0.6681 0.0000 0.9320; neighbours 3 Tl at 2.48–2.63 Å
Cl ×2 at 0.1693 0.0000 0.3827; neighbours 3 Tl at 2.81–2.83 Å
Cl ×2 at 0.4390 0.5000 0.6479; neighbours 3 Tl at 2.46–3.10 Å
Volume 140.0 Å³ per formula unit, formation energy -286 kJ/mol

### Os3C9TeO9
Space group C2/c (No. 15), 176 atoms in the conventional cell
Cell: a = 21.014 Å, b = 14.250 Å, c = 13.019 Å, β = 122.27 °
Te ×8 at 0.2231 0.2951 0.6528; neighbours 3 Os at 2.64–2.76 Å
Os ×8 at 0.7006 0.6454 0.7502; neighbours 3 C at 1.89–1.91 Å, 2 Os at 2.64–3.12 Å, 1 Te at 2.65 Å
Os ×8 at 0.1367 0.1461 0.5120; neighbours 3 C at 1.89–1.92 Å, 2 Os at 2.64–2.66 Å, 1 Te at 2.76 Å
Os ×8 at 0.0778 0.2863 0.5702; neighbours 3 C at 1.89–1.92 Å, 1 Te at 2.64 Å, 2 Os at 2.66–3.12 Å
C ×8 at 0.6558 0.5253 0.7342; neighbours 1 O at 1.14 Å, 1 Os at 1.91 Å
C ×8 at 0.8022 0.6184 0.8752; neighbours 1 O at 1.14 Å, 1 Os at 1.91 Å
C ×8 at 0.1836 0.1879 0.8710; neighbours 1 O at 1.15 Å, 1 Os at 1.89 Å
C ×8 at 0.5647 0.5484 0.4424; neighbours 1 O at 1.15 Å, 1 Os at 1.89 Å
C ×8 at 0.7146 0.5671 0.5244; neighbours 1 O at 1.15 Å, 1 Os at 1.92 Å
C ×8 at 0.1019 0.2090 0.3603; neighbours 1 O at 1.15 Å, 1 Os at 1.92 Å
C ×8 at 0.9831 0.2229 0.5021; neighbours 1 O at 1.14 Å, 1 Os at 1.92 Å
C ×8 at 0.0348 0.3928 0.4701; neighbours 1 O at 1.14 Å, 1 Os at 1.89 Å
C ×8 at 0.0773 0.3509 0.6981; neighbours 1 O at 1.14 Å, 1 Os at 1.91 Å
O ×8 at 0.6304 0.4531 0.7281; neighbours 1 C at 1.14 Å
O ×8 at 0.8636 0.6003 0.9446; neighbours 1 C at 1.14 Å
O ×8 at 0.1694 0.2132 0.9400; neighbours 1 C at 1.15 Å
O ×8 at 0.5226 0.4878 0.3981; neighbours 1 C at 1.15 Å
O ×8 at 0.7612 0.5204 0.5314; neighbours 1 C at 1.15 Å
O ×8 at 0.0828 0.2496 0.2726; neighbours 1 C at 1.15 Å
O ×8 at 0.9258 0.1876 0.4608; neighbours 1 C at 1.14 Å
O ×8 at 0.0086 0.4539 0.4031; neighbours 1 C at 1.14 Å
O ×8 at 0.0801 0.3858 0.7794; neighbours 1 C at 1.14 Å
Volume 412.1 Å³ per formula unit, formation energy -1284 kJ/mol

Crystal structure (±0.7 kcal/mol per atom)

Na14Y6Nb2Si9S3O48
Space group P1 (No. 1), 246 atoms in the conventional cell
Cell: a = 9.105 Å, b = 15.856 Å, c = 22.091 Å, α = 90.29 °, β = 90.08 °, γ = 90.13 °
Na: neighbours 5 to 9 O at 2.21–3.04 Å
Y: neighbours 6 to 8 O at 2.11–3.17 Å
Nb: neighbours 6 O at 1.82–2.32 Å
Si: neighbours 4 O at 1.58–1.75 Å
S: neighbours 4 O at 1.45–1.49 Å
O: neighbours 0 to 1 S at 1.45–1.49 Å, 0 to 2 Y at 2.11–3.17 Å, 0 to 4 Na at 2.21–3.04 Å, 0 to 1 Si at 1.58–1.75 Å, 0 to 1 Nb at 1.82–2.32 Å
Volume 1063.0 Å³ per formula unit, formation energy -5385 kcal/mol